# Crystal structures (calculated, machine-learned potential, ±1.2 kcal/mol per atom)

### KNa2AlH6
Space group P2_1 (No. 4), 20 atoms in the conventional cell
Cell: a = 5.522 Å, b = 5.539 Å, c = 7.849 Å, β = 90.14 °
K ×2 at 0.7551 0.0112 0.5024; neighbours 12 H at 2.58–3.25 Å
Na ×2 at 0.7562 0.9748 0.0006; neighbours 8 H at 2.36–2.73 Å
Na ×2 at 0.7427 0.4975 0.2444; neighbours 6 H at 2.12–2.32 Å
Al ×2 at 0.7620 0.5003 0.7642; neighbours 6 H at 1.72–1.78 Å
H ×2 at 0.7176 0.4947 0.5395; neighbours 1 Al at 1.78 Å, 1 Na at 2.32 Å, 4 K at 2.63–2.93 Å
H ×2 at 0.8187 0.5157 0.9796; neighbours 1 Al at 1.72 Å, 3 Na at 2.12–2.57 Å
H ×2 at 0.4889 0.1939 0.2118; neighbours 1 Al at 1.76 Å, 3 Na at 2.20–2.65 Å, 2 K at 2.89–3.15 Å
H ×2 at 0.9935 0.8048 0.2600; neighbours 1 Al at 1.74 Å, 2 Na at 2.20–2.60 Å, 2 K at 2.58–2.83 Å
H ×2 at 0.5684 0.2494 0.7911; neighbours 1 Al at 1.77 Å, 3 Na at 2.23–2.73 Å, 2 K at 2.82–3.25 Å
H ×2 at 0.9524 0.7478 0.7366; neighbours 1 Al at 1.74 Å, 2 Na at 2.18–2.66 Å, 2 K at 2.59–2.80 Å
Volume 120.0 Å³ per formula unit, formation energy -63 kcal/mol

---

### KAuP2S7
Space group C2/c (No. 15), 44 atoms in the conventional cell
Cell: a = 7.836 Å, b = 9.141 Å, c = 14.881 Å, β = 92.31 °
K ×4 at 0.5000 0.2579 0.2500; neighbours 9 S at 3.28–3.97 Å
P ×8 at 0.4855 0.8350 0.1387; neighbours 4 S at 1.95–2.13 Å
Au ×4 at 0.2500 0.2500 0.0000; neighbours 4 S at 2.35 Å
S ×8 at 0.3019 0.9757 0.1547; neighbours 1 P at 1.95 Å, 2 K at 3.30–3.44 Å
S ×8 at 0.7216 0.9234 0.1147; neighbours 1 P at 2.06 Å, 1 Au at 2.35 Å, 1 K at 3.28 Å
S ×8 at 0.4660 0.6935 0.0314; neighbours 1 P at 2.06 Å, 1 Au at 2.35 Å
S ×4 at 0.5000 0.6881 0.2500; neighbours 2 P at 2.13 Å, 3 K at 3.93–3.97 Å
Volume 266.2 Å³ per formula unit, formation energy -114 kcal/mol